Relaxed crystal structures (calculated, ±6 kJ/mol per atom)

### NpH9C2P2NO11
Space group Pca2_1 (No. 29), 104 atoms in the conventional cell
Cell: a = 10.208 Å, b = 9.831 Å, c = 10.932 Å
Np ×4 at 0.9221 0.4478 0.9898; neighbours 8 O at 1.78–2.62 Å
P ×4 at 0.8635 0.3763 0.2972; neighbours 3 O at 1.53 Å, 1 C at 1.77 Å
P ×4 at 0.7193 0.7393 0.0684; neighbours 3 O at 1.51–1.57 Å, 1 C at 1.77 Å
H ×4 at 0.8351 0.9213 0.0379; neighbours 1 O at 0.99 Å
H ×4 at 0.0237 0.9273 0.1703; neighbours 1 O at 0.97 Å
H ×4 at 0.0626 0.9948 0.0496; neighbours 1 O at 0.96 Å
H ×4 at 0.9350 0.1838 0.4095; neighbours 1 C at 1.09 Å
H ×4 at 0.9822 0.1797 0.2521; neighbours 1 C at 1.09 Å
H ×4 at 0.8202 0.1380 0.2930; neighbours 1 C at 1.09 Å
H ×4 at 0.7080 0.6397 0.2646; neighbours 1 C at 1.09 Å
H ×4 at 0.6993 0.8199 0.2730; neighbours 1 C at 1.09 Å
H ×4 at 0.8520 0.7390 0.2459; neighbours 1 C at 1.09 Å
C ×4 at 0.9033 0.2024 0.3159; neighbours 3 H at 1.09 Å, 1 P at 1.77 Å
C ×4 at 0.7471 0.7343 0.2281; neighbours 3 H at 1.09 Å, 1 P at 1.77 Å
N ×4 at 0.9029 0.1685 0.8806; neighbours 3 O at 1.23–1.27 Å
O ×4 at 0.9839 0.4626 0.3302; neighbours 1 P at 1.54 Å, 1 Np at 2.18 Å
O ×4 at 0.7500 0.4178 0.3817; neighbours 1 P at 1.54 Å, 1 Np at 2.14 Å
O ×4 at 0.8252 0.4007 0.1635; neighbours 1 P at 1.53 Å, 1 Np at 2.19 Å
O ×4 at 0.7447 0.8886 0.0232; neighbours 1 H at 0.99 Å, 1 P at 1.57 Å
O ×4 at 0.5764 0.7129 0.0398; neighbours 1 P at 1.51 Å, 1 Np at 2.30 Å
O ×4 at 0.8130 0.6423 0.0046; neighbours 1 P at 1.52 Å, 1 Np at 2.22 Å
O ×4 at 0.9066 0.0539 0.8355; neighbours 1 N at 1.23 Å
O ×4 at 0.8474 0.1928 0.9805; neighbours 1 N at 1.25 Å, 1 Np at 2.62 Å
O ×4 at 0.9548 0.2686 0.8260; neighbours 1 N at 1.27 Å, 1 Np at 2.53 Å
O ×4 at 0.0390 0.5413 0.0760; neighbours 1 Np at 1.78 Å
O ×4 at 0.9969 0.9369 0.0857; neighbours 2 H at 0.96 Å
Volume 274.3 Å³ per formula unit, formation energy −3121 kJ/mol

### C2H10N12O5
Space group C2/c (No. 15), 116 atoms in the conventional cell
Cell: a = 10.381 Å, b = 8.015 Å, c = 13.750 Å, β = 104.60 °
H ×8 at 0.6987 0.8247 0.7193; neighbours 1 N at 1.03 Å
H ×8 at 0.8522 0.8598 0.7058; neighbours 1 N at 1.03 Å
H ×8 at 0.2640 0.1960 0.6469; neighbours 1 N at 1.03 Å
H ×8 at 0.5108 0.5692 0.8073; neighbours 1 O at 0.98 Å
H ×8 at 0.7224 0.8920 0.6082; neighbours 1 N at 1.03 Å
C ×8 at 0.5911 0.8297 0.9802; neighbours 3 N at 1.32–1.44 Å
N ×8 at 0.5693 0.7586 0.8906; neighbours 1 C at 1.32 Å, 1 N at 1.33 Å
N ×8 at 0.6381 0.8541 0.8425; neighbours 2 N at 1.32 Å
N ×8 at 0.7585 0.8173 0.6701; neighbours 4 H at 1.03 Å
N ×8 at 0.6684 0.9636 0.9907; neighbours 1 C at 1.33 Å, 1 N at 1.33 Å
N ×8 at 0.4650 0.2294 0.9405; neighbours 2 O at 1.22 Å, 1 C at 1.44 Å
N ×8 at 0.6967 0.9763 0.9017; neighbours 2 N at 1.32 Å
O ×4 at 0.5000 0.4942 0.7500; neighbours 2 H at 0.98 Å
O ×8 at 0.4493 0.3371 0.5383; neighbours 1 N at 1.22 Å
O ×8 at 0.4242 0.1646 0.8576; neighbours 1 N at 1.23 Å
Volume 276.8 Å³ per formula unit, formation energy −301 kJ/mol

### C7H7N3O6
Space group Pbca (No. 61), 184 atoms in the conventional cell
Cell: a = 10.654 Å, b = 14.529 Å, c = 11.805 Å
H ×8 at 0.7683 0.6435 0.1665; neighbours 1 C at 1.09 Å
H ×8 at 0.1368 0.5767 0.1907; neighbours 1 C at 1.09 Å
H ×8 at 0.0319 0.5965 0.3326; neighbours 1 C at 1.09 Å
H ×8 at 0.7337 0.8783 0.1419; neighbours 1 C at 1.09 Å
H ×8 at 0.9197 0.8923 0.0944; neighbours 1 C at 1.09 Å
H ×8 at 0.9547 0.7014 0.9177; neighbours 1 C at 1.09 Å
H ×8 at 0.7172 0.5269 0.9164; neighbours 1 C at 1.09 Å
C ×8 at 0.8481 0.6628 0.1143; neighbours 1 H at 1.09 Å, 3 N at 1.44 Å
C ×8 at 0.0684 0.5967 0.1261; neighbours 1 H at 1.09 Å, 1 O at 1.21 Å, 1 N at 1.39 Å
C ×8 at 0.9475 0.6230 0.2916; neighbours 1 H at 1.09 Å, 1 O at 1.21 Å, 1 N at 1.39 Å
C ×8 at 0.7310 0.8033 0.1465; neighbours 1 H at 1.09 Å, 1 O at 1.21 Å, 1 N at 1.40 Å
C ×8 at 0.9438 0.8196 0.0851; neighbours 1 H at 1.09 Å, 1 O at 1.21 Å, 1 N at 1.39 Å
C ×8 at 0.8908 0.6436 0.9073; neighbours 1 H at 1.09 Å, 1 O at 1.21 Å, 1 N at 1.40 Å
C ×8 at 0.7346 0.5522 0.0018; neighbours 1 H at 1.09 Å, 1 O at 1.21 Å, 1 N at 1.38 Å
N ×8 at 0.9579 0.6289 0.1745; neighbours 3 C at 1.39–1.45 Å
N ×8 at 0.8427 0.7624 0.1100; neighbours 3 C at 1.39–1.45 Å
N ×8 at 0.8266 0.6191 0.0062; neighbours 3 C at 1.38–1.44 Å
O ×8 at 0.0871 0.5892 0.0258; neighbours 1 C at 1.21 Å
O ×8 at 0.8531 0.6445 0.3424; neighbours 1 C at 1.21 Å
O ×8 at 0.6418 0.7595 0.1790; neighbours 1 C at 1.21 Å
O ×8 at 0.0457 0.7916 0.0562; neighbours 1 C at 1.21 Å
O ×8 at 0.8751 0.6034 0.8187; neighbours 1 C at 1.21 Å
O ×8 at 0.6789 0.5254 0.0853; neighbours 1 C at 1.21 Å
Volume 228.4 Å³ per formula unit, formation energy −1105 kJ/mol